# Crystal structures (computed, machine-learned potential, ±5 kJ/mol per atom)

### AuSb2
Space group Pa-3 (No. 205), 12 atoms in the conventional cell
Cell: a = 6.643 Å
Sb ×8 at 0.8753 0.6247 0.3753
Au ×4 at 0.5000 0.0000 0.0000
Volume 73.3 Å³ per formula unit, formation energy -13 kJ/mol

---

### AuSb3
Space group Im-3m (No. 229), 8 atoms in the conventional cell
Cell: a = 5.838 Å
Sb ×6 at 0.0000 0.5000 0.0000
Au ×2 at 0.0000 0.0000 0.0000
Volume 99.5 Å³ per formula unit, formation energy 32 kJ/mol

---

### Sm2AuSb3
Space group P4/mmm (No. 123), 6 atoms in the conventional cell
Cell: a = 3.189 Å, c = 17.502 Å
Sm ×2 at 0.5000 0.5000 0.1773
Sb ×2 at 0.5000 0.5000 0.6476
Sb ×1 at 0.5000 0.5000 0.0000
Au ×1 at 0.5000 0.5000 0.5000
Volume 178.0 Å³ per formula unit, formation energy 61 kJ/mol

---

### Sm3Au3Sb4
Space group I-43d (No. 220), 40 atoms in the conventional cell
Cell: a = 9.874 Å
Sm ×12 at 0.8750 0.0000 0.2500
Sb ×16 at 0.1639 0.8361 0.3361
Au ×12 at 0.3750 0.0000 0.2500
Volume 240.6 Å³ per formula unit, formation energy -937 kJ/mol